# Relaxed crystal structures (calculated, ±5 kJ/mol per atom)

### DyBi2BrO4
Space group P4/mmm (No. 123), 8 atoms in the conventional cell
Cell: a = 3.862 Å, c = 9.079 Å
Dy ×1 at 0.0000 0.0000 0.0000
Bi ×2 at 0.5000 0.5000 0.2727
Br ×1 at 0.0000 0.0000 0.5000
O ×4 at 0.0000 0.5000 0.8488
Volume 135.4 Å³ per formula unit, formation energy -1644 kJ/mol

### Sm2Sb
Space group I4/mmm (No. 139), 12 atoms in the conventional cell
Cell: a = 4.467 Å, c = 17.237 Å
Sm ×4 at 0.5000 0.0000 0.0000
Sm ×4 at 0.5000 0.5000 0.3217
Sb ×4 at 0.5000 0.5000 0.1375
Volume 86.0 Å³ per formula unit, formation energy -302 kJ/mol

### K3BiSe3
Space group P2_13 (No. 198), 28 atoms in the conventional cell
Cell: a = 9.677 Å
K ×4 at 0.8238 0.8238 0.8238
K ×4 at 0.0735 0.0735 0.0735
K ×4 at 0.3153 0.3153 0.3153
Bi ×4 at 0.4634 0.0366 0.9634
Se ×12 at 0.2745 0.6125 0.5004
Volume 226.5 Å³ per formula unit, formation energy -722 kJ/mol

### Lu2In
Space group P6_3/mmc (No. 194), 6 atoms in the conventional cell
Cell: a = 5.216 Å, c = 6.550 Å
Lu ×2 at 0.0000 0.0000 0.5000
Lu ×2 at 0.3333 0.6667 0.7500
In ×2 at 0.6667 0.3333 0.7500
Volume 77.2 Å³ per formula unit, formation energy -123 kJ/mol

---

# Relaxed crystal structures (±3 kJ/mol per atom)

KNa3W2O17
Space group P1 (No. 1), 46 atoms in the conventional cell
Cell: a = 7.866 Å, b = 8.534 Å, c = 11.183 Å, α = 94.77 °, β = 91.71 °, γ = 113.26 °
K ×1; neighbours 10 O at 2.61–3.22 Å
K ×1; neighbours 10 O at 2.63–3.54 Å
Na ×1; neighbours 7 O at 2.43–2.86 Å
Na ×1; neighbours 6 O at 2.19–3.01 Å
Na ×1; neighbours 8 O at 2.21–2.98 Å
Na ×1; neighbours 8 O at 2.30–3.04 Å
Na ×1; neighbours 7 O at 2.30–2.87 Å
Na ×1; neighbours 7 O at 2.34–2.94 Å
W ×1; neighbours 4 O at 1.77–1.80 Å
W ×1; neighbours 5 O at 1.76–2.02 Å
W ×1; neighbours 4 O at 1.76–1.81 Å
W ×1; neighbours 4 O at 1.76–1.80 Å
O ×1; neighbours 1 O at 1.25 Å, 1 K at 3.02 Å
O ×1; neighbours 1 O at 1.28 Å, 2 Na at 2.54–2.94 Å, 1 K at 2.76 Å
O ×1; neighbours 1 O at 1.27 Å, 1 Na at 2.43 Å, 1 K at 2.93 Å
O ×1; neighbours 1 O at 1.25 Å
O ×1; neighbours 1 O at 1.27 Å, 1 Na at 2.68 Å, 1 K at 3.02 Å
O ×1; neighbours 1 O at 1.27 Å, 2 Na at 2.47–2.81 Å, 1 K at 2.76 Å
O ×1; neighbours 1 O at 1.28 Å, 2 Na at 2.58–2.89 Å, 1 K at 3.11 Å
O ×1; neighbours 1 O at 1.27 Å, 2 Na at 2.56–3.01 Å, 1 K at 2.83 Å
O ×1; neighbours 1 O at 1.21 Å, 1 Na at 2.51 Å, 1 K at 3.01 Å
O ×1; neighbours 1 O at 1.26 Å, 2 Na at 2.55–2.66 Å
O ×1; neighbours 1 O at 1.52 Å, 1 W at 2.02 Å, 2 Na at 2.41–2.60 Å
O ×1; neighbours 1 O at 1.27 Å, 1 Na at 2.87 Å, 1 K at 3.09 Å
O ×1; neighbours 2 O at 1.25–1.27 Å, 2 K at 3.22–3.54 Å
O ×1; neighbours 2 O at 1.25–1.28 Å
O ×1; neighbours 2 O at 1.26 Å, 2 Na at 2.86–2.91 Å
O ×1; neighbours 2 O at 1.27 Å, 1 Na at 3.04 Å, 1 K at 3.43 Å
O ×1; neighbours 2 O at 1.27 Å, 1 Na at 2.98 Å, 1 K at 3.03 Å
O ×1; neighbours 1 O at 1.21 Å, 1 Na at 2.57 Å
O ×1; neighbours 1 W at 1.77 Å, 1 Na at 2.21 Å
O ×1; neighbours 1 W at 1.79 Å, 1 Na at 2.36 Å, 1 K at 2.91 Å
O ×1; neighbours 1 W at 1.76 Å, 1 Na at 2.30 Å
O ×1; neighbours 1 W at 1.78 Å, 1 Na at 2.30 Å
O ×1; neighbours 1 W at 1.79 Å, 1 Na at 2.36 Å, 1 K at 2.75 Å
O ×1; neighbours 1 W at 1.76 Å, 1 Na at 2.30 Å, 1 K at 2.77 Å
O ×1; neighbours 1 W at 1.79 Å, 1 Na at 2.43 Å, 1 K at 2.61 Å
O ×1; neighbours 1 W at 1.77 Å, 1 Na at 2.34 Å
O ×1; neighbours 1 W at 1.76 Å, 1 Na at 2.19 Å
O ×1; neighbours 1 W at 1.78 Å, 1 Na at 2.48 Å, 1 K at 2.65 Å
O ×1; neighbours 1 W at 1.78 Å, 1 Na at 2.24 Å, 1 K at 2.63 Å
O ×1; neighbours 1 W at 1.77 Å, 2 Na at 2.46–2.56 Å
O ×1; neighbours 1 W at 1.80 Å, 2 Na at 2.31–2.44 Å
O ×1; neighbours 1 W at 1.81 Å, 3 Na at 2.34–2.51 Å
O ×1; neighbours 1 O at 1.52 Å, 1 W at 1.98 Å, 2 Na at 2.27–2.59 Å
O ×1; neighbours 1 W at 1.80 Å, 2 Na at 2.35–2.50 Å, 1 K at 3.00 Å
Volume 342.9 Å³ per formula unit, formation energy -2608 kJ/mol

---

Li2Cu3C3O9
Space group P1 (No. 1), 34 atoms in the conventional cell
Cell: a = 6.183 Å, b = 8.288 Å, c = 8.295 Å, α = 60.10 °, β = 89.59 °, γ = 89.44 °
Li ×1; neighbours 4 O at 1.87–2.37 Å
Li ×1; neighbours 4 O at 1.84–2.21 Å
Li ×1; neighbours 5 O at 1.94–2.31 Å
Li ×1; neighbours 5 O at 1.92–2.23 Å
Cu ×1; neighbours 2 O at 1.82–1.85 Å
Cu ×1; neighbours 4 O at 1.89–2.06 Å
Cu ×1; neighbours 2 O at 1.84–1.89 Å
Cu ×1; neighbours 3 O at 1.99–2.09 Å
Cu ×1; neighbours 5 O at 1.90–2.25 Å
Cu ×1; neighbours 3 O at 1.90–2.43 Å
C ×1; neighbours 3 O at 1.26–1.30 Å
C ×1; neighbours 3 O at 1.26–1.29 Å
C ×1; neighbours 3 O at 1.26–1.30 Å
C ×1; neighbours 3 O at 1.26–1.30 Å
C ×1; neighbours 3 O at 1.23–1.31 Å
C ×1; neighbours 3 O at 1.23–1.33 Å
O ×1; neighbours 1 C at 1.26 Å, 2 Cu at 1.84–2.43 Å
O ×1; neighbours 1 C at 1.26 Å, 1 Li at 1.87 Å, 1 Cu at 2.03 Å
O ×1; neighbours 1 C at 1.28 Å, 1 Cu at 1.89 Å
O ×1; neighbours 1 C at 1.29 Å, 1 Li at 1.84 Å, 1 Cu at 1.85 Å
O ×1; neighbours 1 C at 1.30 Å, 1 Cu at 1.89 Å, 2 Li at 1.94–2.31 Å
O ×1; neighbours 1 C at 1.26 Å, 1 Li at 1.98 Å, 1 Cu at 2.09 Å
O ×1; neighbours 1 C at 1.29 Å, 1 Cu at 1.91 Å, 1 Li at 1.95 Å
O ×1; neighbours 1 C at 1.28 Å, 1 Cu at 1.82 Å, 1 Li at 2.23 Å
O ×1; neighbours 1 C at 1.26 Å, 1 Li at 1.87 Å, 1 Cu at 2.25 Å
O ×1; neighbours 1 C at 1.29 Å, 1 Cu at 1.90 Å
O ×1; neighbours 1 C at 1.30 Å, 1 Cu at 1.96 Å, 2 Li at 2.05–2.28 Å
O ×1; neighbours 1 C at 1.30 Å, 1 Cu at 1.94 Å, 2 Li at 2.03–2.21 Å
O ×1; neighbours 1 C at 1.31 Å, 2 Cu at 1.99–2.16 Å, 1 Li at 2.37 Å
O ×1; neighbours 1 C at 1.23 Å, 1 Li at 1.91 Å
O ×1; neighbours 1 C at 1.31 Å, 1 Li at 1.89 Å, 1 Cu at 1.91 Å
O ×1; neighbours 1 C at 1.33 Å, 2 Cu at 1.90–2.06 Å, 1 Li at 2.21 Å
O ×1; neighbours 1 C at 1.23 Å, 1 Li at 1.92 Å
O ×1; neighbours 1 C at 1.29 Å, 1 Li at 1.94 Å, 1 Cu at 1.95 Å
Volume 184.3 Å³ per formula unit, formation energy -2328 kJ/mol